# Relaxed crystal structures (calculated, ±0.05 eV/atom)

Mg2Zn11
Space group Pm-3 (No. 200), 39 atoms in the conventional cell
Cell: a = 8.486 Å
Mg ×6; neighbours 12 Zn at 2.90–3.11 Å, 1 Mg at 3.36 Å
Zn ×1; neighbours 12 Zn at 2.61 Å
Zn ×6; neighbours 10 Zn at 2.62–2.75 Å
Zn ×6; neighbours 5 Zn at 2.53–2.72 Å, 2 Mg at 2.90 Å
Zn ×8; neighbours 6 Zn at 2.61 Å, 3 Mg at 3.11 Å
Zn ×12; neighbours 9 Zn at 2.53–2.77 Å, 3 Mg at 2.93–2.96 Å
Volume 203.7 Å³ per formula unit, formation energy -0.056 eV/atom

MgZn2
Space group Cmcm (No. 63), 12 atoms in the conventional cell
Cell: a = 9.412 Å, b = 4.878 Å, c = 4.388 Å
Mg ×4; neighbours 10 Zn at 2.81–3.20 Å, 2 Mg at 3.02 Å
Zn ×8; neighbours 6 Zn at 2.65–2.72 Å, 5 Mg at 2.81–3.20 Å
Volume 50.4 Å³ per formula unit, formation energy -0.034 eV/atom

MgZn3
Space group Imm2 (No. 44), 8 atoms in the conventional cell
Cell: a = 2.914 Å, b = 9.082 Å, c = 4.901 Å
Mg ×2; neighbours 10 Zn at 2.79–2.90 Å, 2 Mg at 2.91 Å
Zn ×2; neighbours 8 Zn at 2.78–2.91 Å, 4 Mg at 2.80–2.90 Å
Zn ×4; neighbours 9 Zn at 2.78–2.91 Å, 3 Mg at 2.79–2.84 Å
Volume 64.8 Å³ per formula unit, formation energy 0.004 eV/atom

Mg2Zn
Space group Cmcm (No. 63), 12 atoms in the conventional cell
Cell: a = 3.138 Å, b = 15.158 Å, c = 4.874 Å
Mg ×4; neighbours 6 Zn at 2.98–3.00 Å, 6 Mg at 3.00–3.14 Å
Mg ×4; neighbours 4 Zn at 2.88–3.05 Å, 8 Mg at 2.96–3.14 Å
Zn ×4; neighbours 10 Mg at 2.88–3.05 Å
Volume 58.0 Å³ per formula unit, formation energy -0.007 eV/atom

MgZn2
Space group P6_3/mmc (No. 194), 6 atoms in the conventional cell
Cell: a = 3.000 Å, c = 13.230 Å
Mg ×2; neighbours 6 Zn at 2.86 Å, 6 Mg at 3.00 Å
Zn ×4; neighbours 9 Zn at 2.70–3.00 Å, 3 Mg at 2.86 Å
Volume 51.6 Å³ per formula unit, formation energy 0.032 eV/atom

Mg2Zn
Space group Cm (No. 8), 12 atoms in the conventional cell
Cell: a = 10.858 Å, b = 3.133 Å, c = 7.171 Å, β = 104.44 °
Mg ×2; neighbours 2 Zn at 2.86 Å, 9 Mg at 3.00–3.13 Å
Mg ×2; neighbours 5 Zn at 2.90–3.01 Å, 7 Mg at 3.06–3.14 Å
Mg ×2; neighbours 4 Zn at 2.83–3.11 Å, 8 Mg at 3.06–3.13 Å
Mg ×2; neighbours 2 Zn at 2.93 Å, 8 Mg at 3.00–3.14 Å
Zn ×2; neighbours 6 Mg at 2.83–3.01 Å, 2 Zn at 2.89 Å
Zn ×2; neighbours 2 Zn at 2.89 Å, 7 Mg at 2.89–3.11 Å
Volume 59.1 Å³ per formula unit, formation energy 0.013 eV/atom